Relaxed crystal structure (computed, ±3 kJ/mol per atom)

### Na4BaCu3F12
Space group R-3 (No. 148), 480 atoms in the conventional cell
Cell: a = 22.668 Å, c = 13.855 Å
Ba ×9
Ba ×9
Ba ×3
Ba ×3
Na ×18
Na ×18
Na ×6
Na ×18
Na ×18
Na ×18
Cu ×18
Cu ×18
Cu ×18
Cu ×18
F ×18
F ×18
F ×18
F ×18
F ×18
F ×18
F ×18
F ×18
F ×18
F ×18
F ×18
F ×18
F ×18
F ×18
F ×18
F ×18
Volume 256.9 Å³ per formula unit, formation energy -5197 kJ/mol


Relaxed crystal structures (±0.03 eV/atom)

### Ba2ZnCuNi2F14
Space group Cc (No. 9), 80 atoms in the conventional cell
Cell: a = 13.345 Å, b = 5.208 Å, c = 14.295 Å, β = 91.17 °
Ba ×4 at 0.6942 0.5691 0.6236; neighbours 13 F at 2.61–3.48 Å
Ba ×4 at 0.7998 0.9884 0.3807; neighbours 12 F at 2.58–3.32 Å
Zn ×4 at 0.5103 0.0241 0.7590; neighbours 5 F at 1.99–2.10 Å
Cu ×4 at 0.5014 0.9493 0.0032; neighbours 6 F at 1.85–1.90 Å
Ni ×4 at 0.6106 0.4647 0.8739; neighbours 6 F at 1.94–2.06 Å
Ni ×4 at 0.8845 0.9404 0.1219; neighbours 6 F at 1.74–2.01 Å
F ×4 at 0.9799 0.1590 0.3311; neighbours 1 Ni at 1.95 Å, 1 Zn at 1.99 Å, 1 Ba at 2.67 Å
F ×4 at 0.6110 0.8555 0.4591; neighbours 1 Cu at 1.90 Å, 1 Ni at 2.06 Å, 2 Ba at 2.86–2.98 Å
F ×4 at 0.8885 0.7391 0.5443; neighbours 1 Cu at 1.90 Å, 1 Ni at 2.01 Å, 2 Ba at 2.91–2.99 Å
F ×4 at 0.7605 0.0999 0.5745; neighbours 1 Ni at 1.79 Å, 3 Ba at 2.70–2.99 Å
F ×4 at 0.5563 0.0028 0.6247; neighbours 1 Cu at 1.89 Å, 1 Zn at 2.03 Å, 2 Ba at 2.91–3.48 Å
F ×4 at 0.9503 0.3812 0.8829; neighbours 1 Cu at 1.87 Å, 1 Zn at 2.10 Å, 1 Ba at 2.78 Å
F ×4 at 0.5063 0.5011 0.1625; neighbours 1 Ni at 1.74 Å, 1 Ba at 2.61 Å
F ×4 at 0.6597 0.2572 0.7703; neighbours 1 Ni at 1.96 Å, 2 Ba at 2.70–2.74 Å
F ×4 at 0.7464 0.4886 0.4228; neighbours 1 Ni at 1.94 Å, 3 Ba at 2.77–3.00 Å
F ×4 at 0.6209 0.7717 0.7929; neighbours 1 Ni at 1.98 Å, 1 Zn at 2.03 Å, 2 Ba at 2.83–2.95 Å
F ×4 at 0.8802 0.6389 0.2029; neighbours 1 Ni at 1.95 Å, 1 Zn at 2.08 Å, 2 Ba at 2.92–3.32 Å
F ×4 at 0.8283 0.1380 0.2113; neighbours 1 Ni at 1.82 Å, 2 Ba at 2.58–2.65 Å
F ×4 at 0.9277 0.7598 0.0172; neighbours 1 Ni at 1.87 Å, 1 Cu at 1.90 Å, 1 Ba at 2.88 Å
F ×4 at 0.5745 0.6499 0.9898; neighbours 1 Cu at 1.85 Å, 1 Ni at 1.98 Å, 1 Ba at 2.72 Å
Volume 248.3 Å³ per formula unit, formation energy -2.670 eV/atom

### Ba2ZnCuSb2F14
Space group P-1 (No. 2), 40 atoms in the conventional cell
Cell: a = 5.056 Å, b = 7.612 Å, c = 16.429 Å, α = 87.88 °, β = 89.03 °, γ = 72.02 °
Ba ×2 at 0.8687 0.3469 0.1287; neighbours 9 F at 2.49–3.16 Å
Ba ×2 at 0.7574 0.3372 0.6212; neighbours 10 F at 2.59–3.11 Å
Zn ×2 at 0.5409 0.0019 0.2675; neighbours 5 F at 1.91–2.20 Å
Cu ×1 at 0.5000 0.0000 0.5000; neighbours 4 F at 1.91 Å
Cu ×1 at 0.5000 0.0000 0.0000; neighbours 4 F at 1.85–1.96 Å
Sb ×2 at 0.9318 0.2536 0.3763; neighbours 4 F at 1.99–2.14 Å
Sb ×2 at 0.8637 0.2241 0.8688; neighbours 4 F at 1.99–2.24 Å
F ×2 at 0.2075 0.9847 0.8228; neighbours 1 Zn at 1.96 Å, 1 Sb at 2.24 Å, 1 Ba at 2.76 Å
F ×2 at 0.1761 0.2789 0.9237; neighbours 1 Sb at 1.99 Å, 1 Ba at 2.89 Å
F ×2 at 0.3220 0.5021 0.1054; neighbours 1 Sb at 2.06 Å, 2 Ba at 2.68–2.90 Å
F ×2 at 0.2924 0.0937 0.0912; neighbours 1 Cu at 1.85 Å, 1 Ba at 2.49 Å
F ×2 at 0.4107 0.9502 0.3922; neighbours 1 Cu at 1.92 Å, 1 Zn at 2.20 Å, 1 Ba at 2.60 Å
F ×2 at 0.5927 0.2748 0.4457; neighbours 1 Sb at 2.01 Å, 2 Ba at 3.11 Å
F ×2 at 0.1395 0.9875 0.6640; neighbours 1 Zn at 2.01 Å, 1 Sb at 2.11 Å, 1 Ba at 2.84 Å
F ×2 at 0.6494 0.3629 0.2905; neighbours 1 Sb at 1.99 Å, 2 Ba at 2.86–2.96 Å
F ×2 at 0.2104 0.2076 0.2526; neighbours 1 Zn at 1.92 Å, 1 Ba at 2.66 Å
F ×2 at 0.8047 0.5377 0.4075; neighbours 1 Sb at 2.14 Å, 2 Ba at 2.70–2.75 Å
F ×2 at 0.5622 0.2144 0.7502; neighbours 1 Zn at 1.91 Å, 1 Ba at 2.59 Å
F ×2 at 0.8779 0.8528 0.4867; neighbours 1 Cu at 1.91 Å, 1 Ba at 2.66 Å
F ×2 at 0.2777 0.8313 0.9894; neighbours 1 Cu at 1.96 Å, 1 Ba at 2.65 Å
F ×2 at 0.9874 0.3482 0.7717; neighbours 1 Sb at 2.01 Å, 2 Ba at 2.76–3.16 Å
Volume 300.5 Å³ per formula unit, formation energy -2.874 eV/atom

### Ba2CuSe2F
Space group C2/m (No. 12), 12 atoms in the conventional cell
Cell: a = 8.084 Å, b = 6.374 Å, c = 6.798 Å, β = 107.56 °
Ba ×4 at 0.2961 0.5000 0.2189; neighbours 1 F at 2.41 Å, 5 Se at 3.30–3.44 Å
Cu ×2 at 0.0000 0.5000 0.5000; neighbours 2 Se at 2.28 Å
Se ×4 at 0.2809 0.5000 0.7077; neighbours 1 Cu at 2.28 Å, 5 Ba at 3.30–3.44 Å
F ×2 at 0.0000 0.5000 0.0000; neighbours 2 Ba at 2.41 Å
Volume 167.0 Å³ per formula unit, formation energy -2.144 eV/atom